Crystal structures (calculated, ±5 kJ/mol per atom)

### NaIn2Sn2P3S3O24
Space group P1 (No. 1), 105 atoms in the conventional cell
Cell: a = 8.398 Å, b = 8.421 Å, c = 22.928 Å, α = 89.75 °, β = 89.53 °, γ = 60.17 °
Na: neighbours 5 to 7 O at 2.31–3.04 Å
In: neighbours 6 O at 2.02–2.22 Å
Sn: neighbours 6 O at 1.95–2.13 Å
P: neighbours 4 O at 1.49–1.56 Å
S: neighbours 4 O at 1.45–1.50 Å
O: neighbours 0 to 1 P at 1.49–1.56 Å, 0 to 1 Sn at 1.95–2.13 Å, 0 to 1 Na at 2.31–3.04 Å, 0 to 1 S at 1.45–1.50 Å, 0 to 1 In at 2.02–2.22 Å
Volume 468.8 Å³ per formula unit, formation energy −6829 kJ/mol

### Bi8V2O17
Space group P1 (No. 1), 27 atoms in the conventional cell
Cell: a = 3.644 Å, b = 4.127 Å, c = 31.989 Å, α = 86.85 °, β = 86.99 °, γ = 65.18 °
V ×1 at 0.7279 0.0047 0.6105
V ×1 at 0.3340 0.6056 0.7870
Bi ×1 at 0.9994 0.0181 0.9744
Bi ×1 at 0.3723 0.1709 0.0907
Bi ×1 at 0.5956 0.6202 0.1907
Bi ×1 at 0.9688 0.7627 0.3070
Bi ×1 at 0.1923 0.2106 0.4069
Bi ×1 at 0.5489 0.3849 0.5223
Bi ×1 at 0.1482 0.0033 0.6989
Bi ×1 at 0.7669 0.5849 0.8755
O ×1 at 0.6011 0.6696 0.1246
O ×1 at 0.9626 0.0051 0.0580
O ×1 at 0.2626 0.2801 0.1875
O ×1 at 0.1981 0.2611 0.3409
O ×1 at 0.5591 0.5972 0.2743
O ×1 at 0.8595 0.8698 0.4036
O ×1 at 0.7971 0.8697 0.5572
O ×1 at 0.1538 0.2000 0.4910
O ×1 at 0.1714 0.0267 0.6239
O ×1 at 0.4813 0.4317 0.5993
O ×1 at 0.3998 0.4781 0.7331
O ×1 at 0.7559 0.8015 0.6687
O ×1 at 0.7775 0.6269 0.8007
O ×1 at 0.0865 0.0325 0.7769
O ×1 at 0.0056 0.0666 0.9081
O ×1 at 0.3658 0.3956 0.8445
O ×1 at 0.6668 0.6765 0.9716
Volume 435.8 Å³ per formula unit, formation energy −3435 kJ/mol

### Zn3Hf3N
Space group Fd-3m (No. 227), 112 atoms in the conventional cell, origin choice 2
Cell: a = 11.965 Å
Hf ×48 at 0.5608 0.3750 0.3750
Zn ×32 at 0.9570 0.4570 0.2930
Zn ×16 at 0.7500 0.7500 0.0000
N ×16 at 0.2500 0.7500 0.0000
Volume 107.1 Å³ per formula unit, formation energy −516 kJ/mol
Same arrangement of atoms: Fe3Mo3N, Cu3Ti3O, Zn3Zr3N

### Yb5Ru19P12
Space group P-62m (No. 189), 36 atoms in the conventional cell
Cell: a = 12.392 Å, c = 3.926 Å
Yb ×3 at 0.0000 0.1836 0.5000
Yb ×2 at 0.6667 0.3333 0.0000
P ×3 at 0.0000 0.8163 0.0000
P ×6 at 0.6925 0.1711 0.5000
P ×3 at 0.0000 0.3720 0.0000
Ru ×3 at 0.0000 0.5552 0.0000
Ru ×3 at 0.0000 0.7175 0.5000
Ru ×6 at 0.8070 0.1848 0.0000
Ru ×6 at 0.8741 0.3653 0.5000
Ru ×1 at 0.0000 0.0000 0.0000
Volume 522.1 Å³ per formula unit, formation energy −2661 kJ/mol
Same arrangement of atoms: Er5Ir19P12, Sc5Ir19P12, Yb5Ir19P12, Zr5Co19P12

### Sr4BiO7
Space group P2_1 (No. 4), 24 atoms in the conventional cell
Cell: a = 7.031 Å, b = 6.000 Å, c = 9.156 Å, β = 100.01 °
Sr ×2 at 0.3863 0.2999 0.4205
Sr ×2 at 0.9893 0.8442 0.3738
Sr ×2 at 0.0979 0.3463 0.0603
Sr ×2 at 0.4970 0.3421 0.8805
Bi ×2 at 0.7449 0.3382 0.2517
O ×2 at 0.6677 0.0434 0.3640
O ×2 at 0.7169 0.5062 0.4428
O ×2 at 0.8241 0.6270 0.1482
O ×2 at 0.7641 0.1533 0.0653
O ×2 at 0.4530 0.4013 0.1654
O ×2 at 0.0393 0.2891 0.3382
O ×2 at 0.8180 0.4548 0.8193
Volume 190.2 Å³ per formula unit, formation energy −2762 kJ/mol

### TiPt
Space group Pmma (No. 51), 4 atoms in the conventional cell
Cell: a = 4.577 Å, b = 2.750 Å, c = 4.841 Å
Ti ×2 at 0.2500 0.5000 0.6970
Pt ×2 at 0.2500 0.0000 0.1864
Volume 30.5 Å³ per formula unit, formation energy −175 kJ/mol

### Ca3LaSi8
Space group P-4m2 (No. 115), 12 atoms in the conventional cell
Cell: a = 4.302 Å, c = 13.436 Å
Ca ×1 at 0.5000 0.5000 0.5000
Ca ×2 at 0.0000 0.5000 0.7473
La ×1 at 0.0000 0.0000 0.0000
Si ×2 at 0.5000 0.5000 0.9142
Si ×2 at 0.0000 0.0000 0.4148
Si ×2 at 0.5000 0.0000 0.8338
Si ×2 at 0.0000 0.5000 0.3370
Volume 248.7 Å³ per formula unit, formation energy −484 kJ/mol
Same arrangement of atoms: CeNd3Si8

### Nd3Si2ClO8
Space group C2/c (No. 15), 56 atoms in the conventional cell
Cell: a = 14.067 Å, b = 6.364 Å, c = 8.688 Å, β = 98.43 °
Nd ×8 at 0.6846 0.8951 0.6701
Nd ×4 at 0.5000 0.5750 0.2500
Si ×8 at 0.6582 0.4455 0.5250
Cl ×4 at 0.5000 0.0276 0.2500
O ×8 at 0.8448 0.8866 0.1565
O ×8 at 0.8570 0.7608 0.8546
O ×8 at 0.7622 0.4422 0.0823
O ×8 at 0.5771 0.6281 0.5303
Volume 192.3 Å³ per formula unit, formation energy −4805 kJ/mol

* * *

Crystal structures (±1.2 kcal/mol per atom)

Gd2TeO2
Space group I4/mmm (No. 139), 10 atoms in the conventional cell
Cell: a = 3.932 Å, c = 12.433 Å
Gd ×4 at 0.0000 0.0000 0.6594; neighbours 4 O at 2.27 Å, 4 Te at 3.41 Å
Te ×2 at 0.0000 0.0000 0.0000; neighbours 8 Gd at 3.41 Å
O ×4 at 0.5000 0.0000 0.7500; neighbours 4 Gd at 2.27 Å
Volume 96.1 Å³ per formula unit, formation energy −375 kcal/mol

Mg6CoAl
Space group Amm2 (No. 38), 16 atoms in the conventional cell
Cell: a = 4.756 Å, b = 6.089 Å, c = 10.547 Å
Mg ×4 at 0.5000 0.7374 0.9124; neighbours 2 Al at 2.84–3.25 Å, 8 Mg at 2.89–3.20 Å, 2 Co at 2.95 Å
Mg ×2 at 0.5000 0.5000 0.1680; neighbours 10 Mg at 2.95–3.06 Å, 2 Al at 3.05 Å
Mg ×4 at 0.0000 0.7551 0.0870; neighbours 2 Co at 2.87–3.22 Å, 8 Mg at 2.97–3.11 Å, 2 Al at 2.97 Å
Mg ×2 at 0.0000 0.5000 0.3337; neighbours 10 Mg at 2.95–3.06 Å, 2 Co at 3.05 Å
Al ×2 at 0.5000 0.5000 0.6803; neighbours 2 Co at 2.79 Å, 10 Mg at 2.84–3.25 Å
Co ×2 at 0.0000 0.5000 0.8192; neighbours 2 Al at 2.79 Å, 10 Mg at 2.87–3.22 Å
Volume 152.7 Å³ per formula unit, formation energy 17 kcal/mol

SmPtP
Space group P-6m2 (No. 187), 3 atoms in the conventional cell
Cell: a = 4.129 Å, c = 3.911 Å
Sm ×1 at 0.0000 0.0000 0.0000; neighbours 6 Pt at 3.08 Å, 6 P at 3.08 Å, 8 Sm at 3.91–4.13 Å
P ×1 at 0.6667 0.3333 0.5000; neighbours 3 Pt at 2.38 Å, 6 Sm at 3.08 Å
Pt ×1 at 0.3333 0.6667 0.5000; neighbours 3 P at 2.38 Å, 6 Sm at 3.08 Å
Volume 57.7 Å³ per formula unit, formation energy −99 kcal/mol

Na14Ga4Nb4Si11SO48
Space group P1 (No. 1), 246 atoms in the conventional cell
Cell: a = 8.887 Å, b = 15.411 Å, c = 21.541 Å, α = 89.88 °, β = 89.96 °, γ = 89.91 °
Na: neighbours 6 to 8 O at 2.26–3.05 Å
Nb: neighbours 6 O at 1.84–2.23 Å
Ga: neighbours 5 to 6 O at 1.86–2.25 Å
Si: neighbours 4 O at 1.58–1.68 Å
S: neighbours 4 O at 1.45–1.50 Å
O: neighbours 0 to 1 S at 1.45–1.50 Å, 0 to 1 Ga at 1.86–2.25 Å, 0 to 3 Na at 2.26–3.05 Å, 0 to 1 Si at 1.58–1.68 Å, 0 to 1 Nb at 1.84–2.23 Å
Volume 983.4 Å³ per formula unit, formation energy −5060 kcal/mol